Polymorphs of Li4Fe3O8 (calculated, ±10 kJ/mol)

A) R-3m, 134.1 Å³ per formula unit, energy above the lowest 65.7 kJ/mol
   Li: 6 O at 1.99 Å
   Li: 6 O at 2.00–2.21 Å
   Fe: 6 O at 1.87–2.06 Å
   O: 3 Li at 2.00 Å, 3 Fe at 2.06 Å
   O: 2 Fe at 1.87 Å, 3 Li at 1.99–2.21 Å

B) R-3, 134.1 Å³ per formula unit, energy above the lowest 0.0 kJ/mol
   Li: 6 O at 2.11 Å
   Li: 4 O at 1.86–2.01 Å
   Li: 6 O at 1.98 Å
   Fe: 6 O at 1.86–1.90 Å
   O: 1 Li at 1.86 Å, 3 Fe at 1.90 Å
   O: 2 Fe at 1.86–1.90 Å, 3 Li at 1.98–2.11 Å

---

Polymorphs of Li4Fe3Ti2Sb3O16 (±7 meV/atom)

1) Pc, 307.5 Å³ per formula unit, energy above the lowest 9 meV/atom; a = 9.627 Å, b = 6.009 Å, c = 10.634 Å, β = 90.5 °
   Li: 4 O at 1.78–2.15 Å
   Ti: 6 O at 1.74–2.47 Å
   Fe: 6 O at 1.99–2.26 Å
   Sb: 6 O at 1.94–2.05 Å
   O: 0 to 2 Sb at 1.94–2.05 Å, 1 Li at 1.78–2.15 Å, 0 to 1 Ti at 1.74–2.47 Å, 0 to 2 Fe at 1.99–2.26 Å

2) P1, 308.9 Å³ per formula unit, energy above the lowest 0 meV/atom; a = 6.138 Å, b = 9.589 Å, c = 10.500 Å, α = 89.8 °, β = 89.4 °, γ = 89.1 °
   Li: 4 O at 1.76–2.15 Å
   Ti: 6 O at 1.74–2.69 Å
   Fe: 6 O at 1.98–2.25 Å
   Sb: 5 to 6 O at 1.93–2.31 Å
   O: 0 to 2 Sb at 1.93–2.31 Å, 1 Li at 1.76–2.15 Å, 0 to 1 Ti at 1.74–2.69 Å, 0 to 2 Fe at 1.98–2.25 Å

---

Polymorphs of Li4Fe7P6O24

a) Cm, 464.2 Å³ per formula unit, relative energy 12 meV/atom; a = 10.740 Å, b = 13.956 Å, c = 6.425 Å, β = 105.4 °
   Li: 3 to 4 O at 1.96–2.20 Å
   Fe: 6 O at 1.97–2.51 Å
   P: 4 O at 1.49–1.58 Å
   O: 1 P at 1.49–1.58 Å, 0 to 3 Fe at 1.97–2.51 Å, 0 to 3 Li at 1.96–2.20 Å

b) Cm, 468.7 Å³ per formula unit, relative energy 0 meV/atom; a = 10.966 Å, b = 13.778 Å, c = 6.422 Å, β = 105.0 °
   Li: 4 to 5 O at 1.90–2.48 Å
   Fe: 4 to 6 O at 1.99–2.44 Å
   P: 4 O at 1.51–1.56 Å
   O: 1 P at 1.51–1.56 Å, 0 to 2 Fe at 1.99–2.44 Å, 0 to 2 Li at 1.90–2.48 Å